Relaxed crystal structure (computed, from a machine-learned potential, ±3 kJ/mol per atom)

### Li3NiCAsO7
Space group P2_1/m (No. 11), 26 atoms in the conventional cell
Cell: a = 4.954 Å, b = 6.447 Å, c = 8.387 Å, β = 94.97 °
Li ×2 at 0.7126 0.2500 0.5985; neighbours 4 O at 1.89–2.10 Å
Li ×4 at 0.2475 0.0144 0.7654; neighbours 5 O at 2.07–2.26 Å
Ni ×2 at 0.7084 0.7500 0.8220; neighbours 6 O at 1.98–2.18 Å
As ×2 at 0.7774 0.2500 0.9155; neighbours 4 O at 1.66–1.69 Å
C ×2 at 0.8175 0.7500 0.5348; neighbours 3 O at 1.28 Å
O ×2 at 0.1166 0.2500 0.6098; neighbours 1 C at 1.28 Å, 3 Li at 2.00–2.07 Å
O ×2 at 0.5702 0.7500 0.5679; neighbours 1 C at 1.28 Å, 1 Li at 1.89 Å, 1 Ni at 2.18 Å
O ×2 at 0.0021 0.7500 0.6531; neighbours 1 C at 1.29 Å, 1 Ni at 2.12 Å, 2 Li at 2.25 Å
O ×2 at 0.1195 0.2500 0.9428; neighbours 1 As at 1.69 Å, 1 Ni at 2.08 Å, 2 Li at 2.26 Å
O ×2 at 0.3346 0.7500 0.9030; neighbours 1 As at 1.66 Å, 1 Ni at 2.03 Å, 2 Li at 2.08 Å
O ×4 at 0.6657 0.0543 0.7946; neighbours 1 As at 1.68 Å, 1 Ni at 1.98 Å, 2 Li at 2.08–2.10 Å
Volume 133.4 Å³ per formula unit, formation energy -2357 kJ/mol


Relaxed crystal structure (±1.2 kcal/mol per atom)

### CrMo2N3
Space group Cm (No. 8), 12 atoms in the conventional cell
Cell: a = 7.145 Å, b = 2.837 Å, c = 5.982 Å, β = 102.30 °
Cr ×2 at 0.1641 0.0000 0.9938; neighbours 5 N at 2.02–2.15 Å, 3 Mo at 2.70–2.72 Å
Mo ×2 at 0.2038 0.5000 0.6228; neighbours 5 N at 2.04–2.18 Å, 2 Cr at 2.70 Å, 5 Mo at 2.78–2.84 Å
Mo ×2 at 0.4355 0.5000 0.3035; neighbours 6 N at 2.08–2.14 Å, 1 Cr at 2.72 Å, 5 Mo at 2.78–2.84 Å
N ×2 at 0.4543 0.0000 0.0551; neighbours 3 Cr at 2.03–2.15 Å, 2 Mo at 2.08 Å
N ×2 at 0.2323 0.0000 0.3556; neighbours 5 Mo at 2.08–2.18 Å, 1 Cr at 2.11 Å
N ×2 at 0.5100 0.5000 0.6693; neighbours 1 Cr at 2.02 Å, 4 Mo at 2.04–2.15 Å
Volume 59.2 Å³ per formula unit, formation energy −46 kcal/mol